## Crystal structures (computed, ±0.9 kcal/mol per atom)

CaSeO4
Space group Cmce (No. 64), 48 atoms in the conventional cell
Cell: a = 7.168 Å, b = 14.337 Å, c = 6.359 Å
Ca ×8 at 0.0000 0.6249 0.8801; neighbours 8 O at 2.36–2.66 Å
Se ×8 at 0.0000 0.8769 0.8834; neighbours 4 O at 1.63 Å
O ×8 at 0.0000 0.7819 0.7411; neighbours 1 Se at 1.64 Å, 2 Ca at 2.42–2.66 Å
O ×8 at 0.0000 0.9613 0.7111; neighbours 1 Se at 1.63 Å, 2 Ca at 2.42–2.44 Å
O ×16 at 0.8216 0.8807 0.0428; neighbours 1 Se at 1.63 Å, 2 Ca at 2.36–2.50 Å
Volume 81.7 Å³ per formula unit, formation energy -268 kcal/mol

---

CaSeO4
Space group I4_1/a (No. 88), 24 atoms in the conventional cell, origin choice 2
Cell: a = 5.029 Å, c = 11.566 Å
Ca ×4 at 0.0000 0.2500 0.1250; neighbours 8 O at 2.43–2.48 Å
Se ×4 at 0.5000 0.7500 0.1250; neighbours 4 O at 1.64 Å
O ×16 at 0.3687 0.5095 0.2016; neighbours 1 Se at 1.64 Å, 2 Ca at 2.43–2.48 Å
Volume 73.1 Å³ per formula unit, formation energy -270 kcal/mol

---

CaSeO4
Space group P2_1/c (No. 14), 24 atoms in the conventional cell
Cell: a = 6.662 Å, b = 7.050 Å, c = 8.269 Å, β = 127.10 °
Ca ×4 at 0.6860 0.3503 0.2782; neighbours 9 O at 2.39–3.04 Å
Se ×4 at 0.1894 0.3378 0.3050; neighbours 4 O at 1.63 Å
O ×4 at 0.3217 0.4992 0.2554; neighbours 1 Se at 1.64 Å, 2 Ca at 2.49–2.54 Å
O ×4 at 0.3805 0.1551 0.3925; neighbours 1 Se at 1.64 Å, 3 Ca at 2.46–3.04 Å
O ×4 at 0.1585 0.3982 0.4797; neighbours 1 Se at 1.63 Å, 2 Ca at 2.39–2.54 Å
O ×4 at 0.9001 0.2903 0.1134; neighbours 1 Se at 1.63 Å, 2 Ca at 2.44–2.53 Å
Volume 77.5 Å³ per formula unit, formation energy -268 kcal/mol

---

CaSe2O6
Space group P2_1/c (No. 14), 36 atoms in the conventional cell
Cell: a = 6.841 Å, b = 12.578 Å, c = 8.317 Å, β = 125.33 °
Ca ×4 at 0.1079 0.9110 0.2166; neighbours 6 O at 2.27–2.39 Å
Se ×4 at 0.7634 0.1388 0.1396; neighbours 4 O at 1.61–1.72 Å
Se ×4 at 0.3896 0.1692 0.2628; neighbours 3 O at 1.63–1.89 Å
O ×4 at 0.1838 0.0768 0.1310; neighbours 1 Se at 1.66 Å, 2 Ca at 2.36–2.39 Å
O ×4 at 0.1668 0.5199 0.2716; neighbours 1 Se at 1.61 Å, 1 Ca at 2.37 Å
O ×4 at 0.3095 0.8496 0.0828; neighbours 1 Se at 1.62 Å, 1 Ca at 2.35 Å
O ×4 at 0.0380 0.7262 0.2111; neighbours 1 Se at 1.63 Å, 1 Ca at 2.37 Å
O ×4 at 0.3954 0.6057 0.0442; neighbours 1 Se at 1.63 Å, 1 Ca at 2.27 Å
O ×4 at 0.4954 0.1752 0.0977; neighbours 2 Se at 1.72–1.89 Å
Volume 146.0 Å³ per formula unit, formation energy -311 kcal/mol

---

CaUSe2O8
Space group P-1 (No. 2), 24 atoms in the conventional cell
Cell: a = 5.524 Å, b = 6.624 Å, c = 10.999 Å, α = 103.95 °, β = 93.32 °, γ = 110.59 °
Ca ×2 at 0.6686 0.2498 0.4396; neighbours 8 O at 2.32–2.78 Å
U ×2 at 0.1651 0.2593 0.1677; neighbours 7 O at 1.78–2.53 Å
Se ×2 at 0.3132 0.8115 0.1280; neighbours 3 O at 1.68–1.72 Å
Se ×2 at 0.7382 0.7048 0.3511; neighbours 3 O at 1.66–1.76 Å
O ×2 at 0.1114 0.8747 0.0317; neighbours 1 Se at 1.72 Å, 2 U at 2.38–2.53 Å
O ×2 at 0.1045 0.5822 0.1598; neighbours 1 Se at 1.68 Å, 1 U at 2.30 Å
O ×2 at 0.8863 0.1749 0.2485; neighbours 1 U at 1.81 Å, 1 Ca at 2.51 Å
O ×2 at 0.6721 0.9786 0.7443; neighbours 1 Se at 1.70 Å, 1 U at 2.42 Å, 1 Ca at 2.45 Å
O ×2 at 0.9293 0.6208 0.4323; neighbours 1 Se at 1.66 Å, 2 Ca at 2.32–2.40 Å
O ×2 at 0.5570 0.5146 0.6483; neighbours 1 Se at 1.76 Å, 1 U at 2.29 Å, 2 Ca at 2.62–2.78 Å
O ×2 at 0.4476 0.3495 0.0935; neighbours 1 U at 1.78 Å
O ×2 at 0.3159 0.0937 0.5438; neighbours 1 Se at 1.67 Å, 2 Ca at 2.36 Å
Volume 180.6 Å³ per formula unit, formation energy -621 kcal/mol

---

CaSiO3
Space group P2_1/c (No. 14), 60 atoms in the conventional cell
Cell: a = 7.055 Å, b = 7.300 Å, c = 15.376 Å, β = 95.51 °
Ca ×4 at 0.0287 0.1245 0.2525; neighbours 7 O at 2.34–2.59 Å
Ca ×4 at 0.2641 0.3783 0.1022; neighbours 6 O at 2.30–2.48 Å
Ca ×4 at 0.2610 0.8733 0.0998; neighbours 6 O at 2.26–2.53 Å
Si ×4 at 0.5567 0.1237 0.1987; neighbours 4 O at 1.60–1.66 Å
Si ×4 at 0.7693 0.4077 0.0926; neighbours 4 O at 1.59–1.65 Å
Si ×4 at 0.7695 0.8414 0.0926; neighbours 4 O at 1.58–1.65 Å
O ×4 at 0.5927 0.9443 0.1361; neighbours 2 Si at 1.65 Å, 1 Ca at 2.41 Å
O ×4 at 0.5937 0.3033 0.1359; neighbours 2 Si at 1.65 Å, 1 Ca at 2.40 Å
O ×4 at 0.7272 0.6242 0.1105; neighbours 2 Si at 1.64 Å, 1 Ca at 2.59 Å
O ×4 at 0.3301 0.1250 0.2010; neighbours 1 Si at 1.60 Å, 3 Ca at 2.34–2.43 Å
O ×4 at 0.7004 0.1239 0.2859; neighbours 1 Si at 1.60 Å, 3 Ca at 2.42–2.53 Å
O ×4 at 0.7623 0.3727 0.9902; neighbours 1 Si at 1.59 Å, 2 Ca at 2.26–2.30 Å
O ×4 at 0.7657 0.8771 0.9909; neighbours 1 Si at 1.58 Å, 2 Ca at 2.29–2.35 Å
O ×4 at 0.9644 0.6129 0.6521; neighbours 1 Si at 1.61 Å, 3 Ca at 2.32–2.41 Å
O ×4 at 0.9653 0.1389 0.6507; neighbours 1 Si at 1.61 Å, 3 Ca at 2.31–2.43 Å
Volume 65.7 Å³ per formula unit, formation energy -394 kcal/mol

---

Ca2SiO4
Space group P6_3mc (No. 186), 14 atoms in the conventional cell
Cell: a = 5.414 Å, c = 7.539 Å
Ca ×2 at 0.3333 0.6667 0.8186; neighbours 7 O at 2.02–2.72 Å
Ca ×2 at 0.0000 0.0000 0.5524; neighbours 9 O at 2.32–3.13 Å
Si ×2 at 0.3333 0.6667 0.3393; neighbours 4 O at 1.60–1.61 Å
O ×2 at 0.3333 0.6667 0.5512; neighbours 1 Si at 1.60 Å, 4 Ca at 2.02–3.13 Å
O ×6 at 0.6634 0.8317 0.2781; neighbours 1 Si at 1.61 Å, 4 Ca at 2.32–2.72 Å
Volume 95.7 Å³ per formula unit, formation energy -515 kcal/mol

---

Ca5Si3O13
Space group P6_3/m (No. 176), 42 atoms in the conventional cell
Cell: a = 9.674 Å, c = 6.731 Å
Ca ×4 at 0.3333 0.6667 0.4981; neighbours 9 O at 2.36–3.01 Å
Ca ×6 at 0.9833 0.2365 0.2500; neighbours 7 O at 2.36–2.60 Å
Si ×6 at 0.3852 0.3992 0.2500; neighbours 4 O at 1.59–1.64 Å
O ×12 at 0.2406 0.3253 0.4146; neighbours 1 Si at 1.64 Å, 3 Ca at 2.36–3.01 Å
O ×6 at 0.4785 0.5901 0.2500; neighbours 1 Si at 1.60 Å, 3 Ca at 2.39–2.52 Å
O ×6 at 0.6893 0.1759 0.2500; neighbours 1 Si at 1.59 Å, 3 Ca at 2.36–2.60 Å
O ×2 at 0.0000 0.0000 0.2500; neighbours 3 Ca at 2.37 Å
Volume 272.8 Å³ per formula unit, formation energy -1364 kcal/mol